# Relaxed crystal structures (calculated, from a machine-learned potential, ±0.7 kcal/mol per atom)

### CsAsO4
Space group I-42d (No. 122), 24 atoms in the conventional cell
Cell: a = 7.553 Å, c = 7.800 Å
Cs ×4 at 0.5000 0.0000 0.7500; neighbours 8 O at 2.95–3.19 Å
As ×4 at 0.0000 0.5000 0.7500; neighbours 4 O at 1.71 Å
O ×16 at 0.3911 0.8544 0.3802; neighbours 1 As at 1.71 Å, 2 Cs at 2.95–3.19 Å
Volume 111.2 Å³ per formula unit, formation energy -131 kcal/mol

---

### CsAsO3
Space group P1 (No. 1), 5 atoms in the conventional cell
Cell: a = 4.471 Å, b = 4.813 Å, c = 4.912 Å, α = 84.91 °, β = 85.12 °, γ = 85.31 °
Cs ×1 at 0.0319 0.0408 0.0439; neighbours 11 O at 3.00–4.02 Å
As ×1 at 0.6075 0.6061 0.6056; neighbours 3 O at 1.63 Å
O ×1 at 0.9180 0.4618 0.4637; neighbours 1 As at 1.63 Å, 3 Cs at 3.00–3.40 Å
O ×1 at 0.4687 0.9099 0.4792; neighbours 1 As at 1.63 Å, 4 Cs at 3.01–4.02 Å
O ×1 at 0.4740 0.4815 0.9076; neighbours 1 As at 1.63 Å, 4 Cs at 3.01–3.95 Å
Volume 104.6 Å³ per formula unit, formation energy -176 kcal/mol